Mixtures of solids and their lowest-energy products at 0 K (computed, from a machine-learned potential)

SnSe2 + 2 Ba = Sn + 2 BaSe
Formation energies (kcal/mol): SnSe2 -30.0; Ba 0.0; Sn 0.0; BaSe -110.4.
ΔE = 1×(0.0) + 2×(-110.4) − 1×(-30.0) − 2×(0.0) ≈ -191 ± 4 kcal/mol

EuF2 + Ta: no products of lower energy found

* * *

3 CuS + 3 Eu2S3 ⟶ CuS2 + 2 EuS2 + 2 CuEu2S3
Formation energies (eV): CuS −0.56; Eu2S3 −10.06; CuS2 −0.59; EuS2 −5.15; CuEu2S3 −10.85.
ΔE = 1×(−0.59) + 2×(−5.15) + 2×(−10.85) − 3×(−0.56) − 3×(−10.06) = −0.73 ± 0.5 eV

SiI4 + 4 Rb ⟶ Si + 4 RbI
Formation energies (eV): SiI4 −2.144; Rb 0.000; Si 0.000; RbI −3.456.
ΔE = 1×(0.000) + 4×(−3.456) − 1×(−2.144) − 4×(0.000) ≈ −11.68 ± 0.18 eV